Mixtures of solids and their lowest-energy products at 0 K (calculated)

Ag2S + 2 Li → 2 Ag + Li2S
Formation energies (eV): Ag2S -0.3085; Li 0.0000; Ag 0.0000; Li2S -4.6339.
ΔE = 2×(0.0000) + 1×(-4.6339) − 1×(-0.3085) − 2×(0.0000) ≈ -4.33 ± 0.17 eV

2 K2O + Al → 3 K + KAlO2
Formation energies (eV): K2O -3.63; Al 0.00; K 0.00; KAlO2 -11.76.
ΔE = 3×(0.00) + 1×(-11.76) − 2×(-3.63) − 1×(0.00) = -4.50 ± 0.14 eV

GeO2 + B2O3: no products of lower energy found

KCl + Au: no products of lower energy found

Ho2Te3 + HfTe2: no products of lower energy found

FeI2 + Ca → Fe + CaI2
Formation energies (eV): FeI2 -1.19; Ca 0.00; Fe 0.00; CaI2 -5.57.
ΔE = 1×(0.00) + 1×(-5.57) − 1×(-1.19) − 1×(0.00) = -4.38 ± 0.08 eV